Reactions of solids, 0 K (calculated, from a machine-learned potential)

As2O3 + PbO ⟶ PbAs2O4   -0.46 ± 0.12 eV
2 AlCl3 + CoCl2 ⟶ CoAl2Cl8   0.13 ± 0.08 eV
2 B2O3 + Er2O3 ⟶ Er2B4O9   -1.83 ± 0.2 eV
2 GeS2 + K2S ⟶ K2Ge2S5   -1.90 ± 0.2 eV
2 Sb2S3 + Rb2S ⟶ Rb2Sb4S7   -1.64 ± 0.3 eV
CuO + Pr2O3 ⟶ CuPr2O4   -0.41 ± 0.12 eV
2 SiO2 + H2O ⟶ H2Si2O5   0.26 ± 0.3 eV
Ga2Se3 + 2 CdSe ⟶ Cd2Ga2Se5   -0.16 ± 0.3 eV
2 BaS + MnS ⟶ Ba2MnS3   -0.21 ± 0.14 eV
3 RbBr + 2 GeBr2 ⟶ Rb3Ge2Br7   -0.54 ± 0.09 eV